Crystal structures (computed, machine-learned potential, ±3 kJ/mol per atom)

### NaZr3TaP6O24
Space group P3 (No. 143), 105 atoms in the conventional cell
Cell: a = 8.782 Å, c = 22.483 Å
Na ×1 at 0.3333 0.6667 0.0004; neighbours 6 O at 2.51–2.55 Å
Na ×1 at 0.0000 0.0000 0.8331; neighbours 6 O at 2.50–2.57 Å
Na ×1 at 0.0000 0.0000 0.3336; neighbours 6 O at 2.52 Å
Zr ×1 at 0.3333 0.6667 0.3629; neighbours 6 O at 2.05–2.07 Å
Zr ×1 at 0.3333 0.6667 0.8578; neighbours 6 O at 2.04–2.07 Å
Zr ×1 at 0.0000 0.0000 0.6864; neighbours 6 O at 2.06 Å
Zr ×1 at 0.0000 0.0000 0.1887; neighbours 6 O at 2.03–2.08 Å
Zr ×1 at 0.0000 0.0000 0.9777; neighbours 6 O at 2.07 Å
Zr ×1 at 0.0000 0.0000 0.4789; neighbours 6 O at 2.06 Å
Zr ×1 at 0.6667 0.3333 0.0247; neighbours 6 O at 2.05 Å
Zr ×1 at 0.6667 0.3333 0.3042; neighbours 6 O at 2.05–2.07 Å
Zr ×1 at 0.6667 0.3333 0.8071; neighbours 6 O at 2.07 Å
Ta ×1 at 0.3333 0.6667 0.6452; neighbours 6 O at 1.95 Å
Ta ×1 at 0.3333 0.6667 0.1473; neighbours 6 O at 1.93–1.99 Å
Ta ×1 at 0.6667 0.3333 0.5211; neighbours 6 O at 1.95–1.96 Å
P ×3 at 0.6202 0.6738 0.2526; neighbours 4 O at 1.51–1.56 Å
P ×3 at 0.6222 0.9501 0.7504; neighbours 4 O at 1.51–1.55 Å
P ×3 at 0.2933 1.0000 0.5828; neighbours 4 O at 1.52–1.54 Å
P ×3 at 0.2853 0.2951 0.0835; neighbours 4 O at 1.51–1.55 Å
P ×3 at 0.9537 0.3310 0.9162; neighbours 4 O at 1.52–1.54 Å
P ×3 at 0.9442 0.6200 0.4147; neighbours 4 O at 1.51–1.55 Å
O ×3 at 0.5362 0.7033 0.3066; neighbours 1 P at 1.51 Å, 1 Zr at 2.07 Å
O ×3 at 0.5361 0.8423 0.8058; neighbours 1 P at 1.52 Å, 1 Zr at 2.04 Å
O ×3 at 0.1475 0.6569 0.6954; neighbours 1 P at 1.55 Å, 1 Ta at 1.95 Å
O ×3 at 0.1528 0.4843 0.1958; neighbours 1 P at 1.56 Å, 1 Ta at 1.93 Å
O ×3 at 0.2133 0.0388 0.6364; neighbours 1 P at 1.52 Å, 1 Zr at 2.06 Å
O ×3 at 0.1955 0.1892 0.1389; neighbours 1 P at 1.52 Å, 1 Zr at 2.03 Å
O ×3 at 0.7864 0.9557 0.0290; neighbours 1 P at 1.53 Å, 1 Zr at 2.07 Å
O ×3 at 0.7878 0.8226 0.5287; neighbours 1 P at 1.52 Å, 1 Zr at 2.06 Å
O ×3 at 0.8617 0.3425 0.9717; neighbours 1 P at 1.52 Å, 1 Zr at 2.05 Å
O ×3 at 0.8464 0.5144 0.4708; neighbours 1 P at 1.55 Å, 1 Ta at 1.95 Å
O ×3 at 0.4625 0.2950 0.3601; neighbours 1 P at 1.51 Å, 1 Zr at 2.07 Å
O ×3 at 0.4694 0.1468 0.8600; neighbours 1 P at 1.52 Å, 1 Zr at 2.07 Å
O ×3 at 0.3765 0.4949 0.4118; neighbours 1 P at 1.52 Å, 1 Zr at 2.05 Å
O ×3 at 0.3550 0.8614 0.9152; neighbours 1 P at 1.54 Å, 1 Zr at 2.07 Å, 1 Na at 2.51 Å
O ×3 at 0.3140 0.8392 0.5952; neighbours 1 P at 1.54 Å, 1 Ta at 1.96 Å
O ×3 at 0.3121 0.4826 0.0911; neighbours 1 P at 1.55 Å, 1 Ta at 1.99 Å, 1 Na at 2.55 Å
O ×3 at 0.0343 0.8368 0.7441; neighbours 1 P at 1.53 Å, 1 Zr at 2.06 Å, 1 Na at 2.57 Å
O ×3 at 0.0188 0.1922 0.2474; neighbours 1 P at 1.52 Å, 1 Zr at 2.08 Å, 1 Na at 2.52 Å
O ×3 at 0.9702 0.1652 0.9185; neighbours 1 P at 1.53 Å, 1 Zr at 2.08 Å, 1 Na at 2.50 Å
O ×3 at 0.9747 0.8064 0.4207; neighbours 1 P at 1.53 Å, 1 Zr at 2.07 Å, 1 Na at 2.53 Å
O ×3 at 0.6882 0.1518 0.0762; neighbours 1 P at 1.51 Å, 1 Zr at 2.06 Å
O ×3 at 0.6779 0.5219 0.5711; neighbours 1 P at 1.54 Å, 1 Ta at 1.96 Å
O ×3 at 0.6181 0.5005 0.2549; neighbours 1 P at 1.51 Å, 1 Zr at 2.05 Å
O ×3 at 0.6391 0.1295 0.7536; neighbours 1 P at 1.51 Å, 1 Zr at 2.07 Å
Volume 500.6 Å³ per formula unit, formation energy -10071 kJ/mol

---

### NaTbP4O12
Space group P2_1/c (No. 14), 72 atoms in the conventional cell
Cell: a = 7.138 Å, b = 12.954 Å, c = 11.992 Å, β = 125.95 °
Na ×4 at 0.4363 0.7208 0.9371; neighbours 8 O at 2.34–3.00 Å
Tb ×4 at 0.0371 0.7170 0.0234; neighbours 8 O at 2.31–2.45 Å
P ×4 at 0.5048 0.6024 0.7554; neighbours 4 O at 1.49–1.58 Å
P ×4 at 0.6145 0.6145 0.2369; neighbours 4 O at 1.48–1.59 Å
P ×4 at 0.8423 0.6292 0.6945; neighbours 4 O at 1.48–1.59 Å
P ×4 at 0.0711 0.5903 0.3016; neighbours 4 O at 1.48–1.60 Å
O ×4 at 0.8275 0.7867 0.1055; neighbours 1 P at 1.49 Å, 1 Tb at 2.40 Å, 1 Na at 2.45 Å
O ×4 at 0.7965 0.5795 0.2084; neighbours 2 P at 1.59 Å
O ×4 at 0.7200 0.8098 0.8509; neighbours 1 P at 1.48 Å, 1 Tb at 2.31 Å, 1 Na at 2.99 Å
O ×4 at 0.4023 0.6462 0.1020; neighbours 1 P at 1.48 Å, 1 Na at 2.34 Å, 1 Tb at 2.38 Å
O ×4 at 0.5935 0.6272 0.6644; neighbours 2 P at 1.58 Å, 1 Na at 3.00 Å
O ×4 at 0.2963 0.6674 0.7044; neighbours 1 P at 1.49 Å, 1 Tb at 2.38 Å, 1 Na at 2.45 Å
O ×4 at 0.1515 0.4778 0.3683; neighbours 2 P at 1.59 Å
O ×4 at 0.5773 0.5127 0.2935; neighbours 2 P at 1.58 Å
O ×4 at 0.1555 0.8368 0.9175; neighbours 1 P at 1.48 Å, 1 Na at 2.40 Å, 1 Tb at 2.45 Å
O ×4 at 0.6928 0.6083 0.9058; neighbours 1 P at 1.49 Å, 1 Tb at 2.44 Å, 1 Na at 2.54 Å
O ×4 at 0.0243 0.6322 0.8451; neighbours 1 P at 1.48 Å, 1 Tb at 2.36 Å, 1 Na at 2.71 Å
O ×4 at 0.1401 0.6096 0.2083; neighbours 1 P at 1.49 Å, 1 Tb at 2.34 Å
Volume 224.4 Å³ per formula unit, formation energy -4815 kJ/mol

---

Crystal structures (±0.03 eV per atom)

Na3TbP2O8
Space group Pca2_1 (No. 29), 112 atoms in the conventional cell
Cell: a = 13.775 Å, b = 5.260 Å, c = 18.281 Å
Na ×4 at 0.7800 0.9997 0.5091; neighbours 8 O at 2.32–3.02 Å
Na ×4 at 0.0492 0.0054 0.8503; neighbours 7 O at 2.29–2.87 Å
Na ×4 at 0.1371 0.0071 0.6718; neighbours 6 O at 2.24–2.51 Å
Na ×4 at 0.2009 0.5172 0.7712; neighbours 7 O at 2.29–2.78 Å
Na ×4 at 0.0285 0.4657 0.6123; neighbours 8 O at 2.31–2.92 Å
Na ×4 at 0.1132 0.5029 0.9515; neighbours 6 O at 2.28–2.55 Å
Tb ×4 at 0.3877 0.0627 0.6979; neighbours 8 O at 2.29–2.75 Å
Tb ×4 at 0.3621 0.4582 0.9255; neighbours 8 O at 2.28–2.81 Å
P ×4 at 0.5216 0.0258 0.5193; neighbours 4 O at 1.52–1.55 Å
P ×4 at 0.7740 0.0033 0.8464; neighbours 4 O at 1.53 Å
P ×4 at 0.4760 0.5194 0.7759; neighbours 4 O at 1.53 Å
P ×4 at 0.2708 0.5379 0.6034; neighbours 4 O at 1.52–1.55 Å
O ×4 at 0.1886 0.4271 0.6489; neighbours 1 P at 1.52 Å, 3 Na at 2.29–2.36 Å
O ×4 at 0.5270 0.2950 0.7377; neighbours 1 P at 1.54 Å, 1 Tb at 2.39 Å, 4 Na at 2.51–2.66 Å
O ×4 at 0.1154 0.1259 0.5038; neighbours 1 P at 1.54 Å, 1 Tb at 2.28 Å, 2 Na at 2.36–2.92 Å
O ×4 at 0.2250 0.2177 0.8878; neighbours 1 P at 1.54 Å, 1 Tb at 2.37 Å, 4 Na at 2.44–2.75 Å
O ×4 at 0.5384 0.3102 0.5014; neighbours 1 P at 1.55 Å, 1 Tb at 2.30 Å, 2 Na at 2.35–2.49 Å
O ×4 at 0.5615 0.0790 0.9733; neighbours 1 P at 1.52 Å, 3 Na at 2.30–2.35 Å
O ×4 at 0.0048 0.2328 0.7377; neighbours 1 P at 1.53 Å, 1 Tb at 2.36 Å, 3 Na at 2.46–2.62 Å
O ×4 at 0.3645 0.3819 0.6147; neighbours 1 P at 1.54 Å, 1 Tb at 2.29 Å, 2 Na at 2.40–3.02 Å
O ×4 at 0.3662 0.4757 0.7719; neighbours 1 P at 1.53 Å, 1 Na at 2.29 Å, 2 Tb at 2.58–2.81 Å
O ×4 at 0.3840 0.0365 0.8482; neighbours 1 P at 1.53 Å, 1 Na at 2.29 Å, 2 Tb at 2.65–2.75 Å
O ×4 at 0.7887 0.1813 0.6254; neighbours 1 P at 1.55 Å, 1 Tb at 2.29 Å, 2 Na at 2.33–2.46 Å
O ×4 at 0.7409 0.0010 0.7662; neighbours 1 P at 1.54 Å, 3 Na at 2.24–2.78 Å, 1 Tb at 2.40 Å
O ×4 at 0.0066 0.4721 0.8568; neighbours 1 P at 1.54 Å, 3 Na at 2.28–2.87 Å, 1 Tb at 2.38 Å
O ×4 at 0.0003 0.0032 0.6017; neighbours 1 P at 1.54 Å, 3 Na at 2.28–2.86 Å, 1 Tb at 2.37 Å
O ×4 at 0.2446 0.7454 0.8824; neighbours 1 P at 1.53 Å, 1 Tb at 2.35 Å, 3 Na at 2.44–2.70 Å
O ×4 at 0.2479 0.5351 0.5209; neighbours 1 P at 1.54 Å, 3 Na at 2.30–2.86 Å, 1 Tb at 2.35 Å
Volume 165.6 Å³ per formula unit, formation energy -40.47 eV per formula unit

Na2TbWPO8
Space group Ibca (No. 73), 104 atoms in the conventional cell
Cell: a = 6.923 Å, b = 12.151 Å, c = 17.863 Å
Na ×16 at 0.4907 0.9529 0.3456; neighbours 5 O at 2.26–2.93 Å
Tb ×8 at 0.7500 0.8217 0.5000; neighbours 8 O at 2.29–2.44 Å
P ×8 at 0.2500 0.4310 0.5000; neighbours 4 O at 1.53 Å
W ×8 at 0.0000 0.2500 0.6802; neighbours 4 O at 1.77–1.79 Å
O ×16 at 0.7619 0.0062 0.9314; neighbours 1 P at 1.53 Å, 2 Na at 2.35–2.41 Å, 1 Tb at 2.42 Å
O ×16 at 0.0761 0.3527 0.4925; neighbours 1 P at 1.54 Å, 2 Tb at 2.29–2.44 Å, 1 Na at 2.93 Å
O ×16 at 0.2081 0.2272 0.6227; neighbours 1 W at 1.79 Å, 1 Tb at 2.29 Å
O ×16 at 0.9616 0.1297 0.7338; neighbours 1 W at 1.77 Å, 2 Na at 2.26–2.60 Å
Volume 187.8 Å³ per formula unit, formation energy -36.14 eV per formula unit